# Relaxed crystal structures (calculated, ±5 kJ/mol per atom)

Tb5Bi3
Space group Pnma (No. 62), 32 atoms in the conventional cell
Cell: a = 8.124 Å, b = 9.470 Å, c = 11.917 Å
Tb ×4 at 0.8521 0.2500 0.7137; neighbours 5 Bi at 3.10–3.32 Å, 12 Tb at 3.48–4.75 Å
Tb ×8 at 0.1954 0.0599 0.5599; neighbours 5 Bi at 3.07–3.45 Å, 10 Tb at 3.33–4.68 Å
Tb ×4 at 0.9745 0.7500 0.9915; neighbours 5 Bi at 3.16–3.21 Å, 10 Tb at 3.33–4.76 Å
Tb ×4 at 0.8145 0.7500 0.7220; neighbours 6 Bi at 3.08–3.39 Å, 12 Tb at 3.46–4.75 Å
Bi ×4 at 0.9110 0.2500 0.4565; neighbours 8 Tb at 3.07–3.34 Å
Bi ×8 at 0.0666 0.4966 0.8253; neighbours 9 Tb at 3.18–3.45 Å
Volume 229.2 Å³ per formula unit, formation energy -692 kJ/mol

TbBiTe3
Space group R3m (No. 160), 15 atoms in the conventional cell
Cell: a = 4.342 Å, c = 30.846 Å
Tb ×3 at 0.3333 0.6667 0.2677; neighbours 6 Te at 3.01–3.14 Å, 6 Tb at 4.34 Å
Bi ×3 at 0.3333 0.6667 0.0675; neighbours 6 Te at 3.02–3.35 Å
Te ×3 at 0.6667 0.3333 0.3288; neighbours 3 Tb at 3.14 Å, 3 Bi at 3.35 Å
Te ×3 at 0.6667 0.3333 0.1224; neighbours 3 Bi at 3.02 Å
Te ×3 at 0.0000 0.0000 0.2138; neighbours 3 Tb at 3.01 Å
Volume 167.8 Å³ per formula unit, formation energy -422 kJ/mol